## Crystal structures (computed, machine-learned potential, ±0.05 eV per atom)

BaLa3
Space group Pm-3m (No. 221), 4 atoms in the conventional cell
Cell: a = 5.458 Å
Ba ×1 at 0.5000 0.5000 0.5000; neighbours 12 La at 3.86 Å
La ×3 at 0.5000 0.0000 0.0000; neighbours 4 Ba at 3.86 Å, 8 La at 3.86 Å
Volume 162.6 Å³ per formula unit, formation energy 0.58 eV per formula unit

---

Ba3La
Space group Pm-3m (No. 221), 4 atoms in the conventional cell
Cell: a = 5.948 Å
Ba ×3 at 0.0000 0.5000 0.5000; neighbours 8 Ba at 4.21 Å, 4 La at 4.21 Å
La ×1 at 0.0000 0.0000 0.0000; neighbours 12 Ba at 4.21 Å
Volume 210.5 Å³ per formula unit, formation energy 0.71 eV per formula unit

---

BaLa3
Space group P6_3/mmc (No. 194), 8 atoms in the conventional cell
Cell: a = 7.863 Å, c = 6.196 Å
Ba ×2 at 0.6667 0.3333 0.2500; neighbours 12 La at 3.89–3.93 Å
La ×6 at 0.3201 0.1600 0.7500; neighbours 8 La at 3.78–4.09 Å, 4 Ba at 3.89–3.93 Å
Volume 165.9 Å³ per formula unit, formation energy 0.57 eV per formula unit

---

Li3Ba2La3Mo8O32
Space group P1 (No. 1), 48 atoms in the conventional cell
Cell: a = 5.297 Å, b = 7.004 Å, c = 19.108 Å, α = 88.97 °, β = 89.62 °, γ = 68.37 °
Ba ×1 at 0.9555 0.0584 0.7594; neighbours 10 O at 2.68–3.28 Å
Ba ×1 at 0.0377 0.9430 0.2416; neighbours 10 O at 2.65–3.27 Å
Li ×1 at 0.6946 0.6269 0.7620; neighbours 5 O at 1.98–2.24 Å
Li ×1 at 0.3082 0.3689 0.2414; neighbours 5 O at 1.98–2.22 Å
Li ×1 at 0.9053 0.2170 0.9414; neighbours 3 O at 1.99–2.05 Å
La ×1 at 0.8605 0.2914 0.5365; neighbours 8 O at 2.41–2.57 Å
La ×1 at 0.1450 0.7095 0.0300; neighbours 8 O at 2.48–2.54 Å
La ×1 at 0.1454 0.7053 0.4667; neighbours 8 O at 2.43–2.55 Å
Mo ×1 at 0.5434 0.9044 0.9048; neighbours 4 O at 1.76–1.80 Å
Mo ×1 at 0.5624 0.8722 0.5978; neighbours 5 O at 1.72–2.62 Å
Mo ×1 at 0.4332 0.1222 0.0937; neighbours 4 O at 1.76–1.80 Å
Mo ×1 at 0.4433 0.1239 0.4041; neighbours 5 O at 1.73–2.63 Å
Mo ×1 at 0.2782 0.4724 0.6595; neighbours 5 O at 1.74–2.50 Å
Mo ×1 at 0.2546 0.4707 0.8447; neighbours 4 O at 1.75–1.81 Å
Mo ×1 at 0.7281 0.5241 0.3434; neighbours 5 O at 1.74–2.55 Å
Mo ×1 at 0.7469 0.5254 0.1583; neighbours 4 O at 1.75–1.80 Å
O ×1 at 0.2841 0.7134 0.6779; neighbours 2 Mo at 1.74–2.62 Å, 1 Ba at 2.88 Å
O ×1 at 0.9941 0.6933 0.8143; neighbours 1 Mo at 1.75 Å, 1 Li at 2.08 Å, 1 Ba at 2.68 Å
O ×1 at 0.7176 0.2857 0.3229; neighbours 2 Mo at 1.74–2.63 Å, 1 Ba at 2.85 Å
O ×1 at 0.0092 0.3001 0.1865; neighbours 1 Mo at 1.75 Å, 1 Li at 2.11 Å, 1 Ba at 2.65 Å
O ×1 at 0.6100 0.2844 0.6419; neighbours 1 Mo at 1.80 Å, 1 La at 2.41 Å, 1 Ba at 2.95 Å
O ×1 at 0.1044 0.2851 0.8578; neighbours 1 Mo at 1.77 Å, 1 Li at 2.05 Å, 1 Ba at 2.78 Å
O ×1 at 0.3965 0.7112 0.3605; neighbours 1 Mo at 1.79 Å, 1 La at 2.43 Å, 1 Ba at 3.01 Å
O ×1 at 0.9005 0.7111 0.1441; neighbours 1 Mo at 1.79 Å, 1 La at 2.53 Å, 1 Ba at 2.76 Å
O ×1 at 0.1120 0.5074 0.5733; neighbours 1 Mo at 1.84 Å, 2 La at 2.47–2.49 Å
O ×1 at 0.3778 0.5267 0.9239; neighbours 1 Mo at 1.76 Å, 1 La at 2.48 Å
O ×1 at 0.8984 0.4867 0.4285; neighbours 1 Mo at 1.83 Å, 2 La at 2.47–2.50 Å
O ×1 at 0.6031 0.4956 0.0792; neighbours 1 Mo at 1.75 Å, 1 La at 2.51 Å
O ×1 at 0.0584 0.3953 0.7111; neighbours 1 Mo at 1.75 Å, 1 Li at 2.24 Å, 1 Ba at 2.75 Å
O ×1 at 0.5084 0.4107 0.7760; neighbours 2 Mo at 1.81–2.50 Å, 1 Li at 2.10 Å, 1 Ba at 2.74 Å
O ×1 at 0.9431 0.6010 0.2896; neighbours 1 Mo at 1.75 Å, 1 Li at 2.22 Å, 1 Ba at 2.76 Å
O ×1 at 0.4896 0.5930 0.2249; neighbours 2 Mo at 1.80–2.55 Å, 1 Li at 2.14 Å, 1 Ba at 2.74 Å
O ×1 at 0.4464 0.8409 0.8228; neighbours 1 Mo at 1.77 Å, 1 Li at 1.98 Å, 1 Ba at 2.76 Å
O ×1 at 0.7226 0.8152 0.6781; neighbours 1 Mo at 1.72 Å, 1 Li at 2.10 Å, 1 Ba at 2.92 Å
O ×1 at 0.5547 0.1719 0.1750; neighbours 1 Mo at 1.77 Å, 1 Li at 1.98 Å, 1 Ba at 2.77 Å
O ×1 at 0.2829 0.1799 0.3236; neighbours 1 Mo at 1.73 Å, 1 Li at 2.07 Å, 1 Ba at 2.93 Å
O ×1 at 0.6782 0.0980 0.8881; neighbours 1 Mo at 1.77 Å, 1 Li at 1.99 Å, 1 Ba at 2.82 Å
O ×1 at 0.2442 0.0700 0.6079; neighbours 1 Mo at 1.75 Å, 1 La at 2.46 Å, 1 Ba at 3.28 Å
O ×1 at 0.2960 0.9263 0.1104; neighbours 1 Mo at 1.80 Å, 1 La at 2.51 Å, 1 Ba at 2.83 Å
O ×1 at 0.7616 0.9260 0.3939; neighbours 1 Mo at 1.76 Å, 1 La at 2.47 Å, 1 Ba at 3.27 Å
O ×1 at 0.2489 0.9760 0.9603; neighbours 1 Mo at 1.80 Å, 1 Li at 2.00 Å, 1 La at 2.49 Å
O ×1 at 0.7772 0.9588 0.5419; neighbours 1 Mo at 1.81 Å, 2 La at 2.53–2.55 Å
O ×1 at 0.7160 0.0280 0.0374; neighbours 1 Mo at 1.76 Å, 1 La at 2.54 Å
O ×1 at 0.2291 0.0379 0.4601; neighbours 1 Mo at 1.81 Å, 2 La at 2.53–2.57 Å
O ×1 at 0.7902 0.6952 0.9479; neighbours 1 Mo at 1.76 Å, 1 La at 2.49 Å
O ×1 at 0.5367 0.6603 0.5488; neighbours 1 Mo at 1.82 Å, 2 La at 2.53 Å
O ×1 at 0.1942 0.3435 0.0537; neighbours 1 Mo at 1.76 Å, 1 La at 2.51 Å
O ×1 at 0.4717 0.3358 0.4524; neighbours 1 Mo at 1.81 Å, 2 La at 2.54 Å
Volume 658.9 Å³ per formula unit, formation energy -123.93 eV per formula unit